## Polymorphs of H5NO (calculated, from a machine-learned potential, ±7 meV/atom)

a) P2_12_12_1, 60.4 Å³ per formula unit, relative energy 0 meV/atom
   H: 0 to 1 O at 0.98–0.99 Å, 0 to 1 N at 1.02 Å
   N: 3 H at 1.02 Å
   O: 2 H at 0.98–0.99 Å

b) Pbca, 56.5 Å³ per formula unit, relative energy 0 meV/atom
   H: 0 to 1 N at 1.01 Å, 0 to 1 O at 0.98–0.99 Å
   N: 3 H at 1.01 Å
   O: 2 H at 0.98–0.99 Å